Crystal structure (computed, ±3 kJ/mol per atom)

### SnP3O9
Space group P1 (No. 1), 26 atoms in the conventional cell
Cell: a = 6.594 Å, b = 7.238 Å, c = 7.705 Å, α = 81.76 °, β = 77.64 °, γ = 73.96 °
Sn ×1; neighbours 6 O at 2.03–2.06 Å
Sn ×1; neighbours 6 O at 2.26–2.60 Å
P ×1; neighbours 4 O at 1.47–1.60 Å
P ×1; neighbours 4 O at 1.46–1.58 Å
P ×1; neighbours 4 O at 1.47–1.59 Å
P ×1; neighbours 4 O at 1.47–1.59 Å
P ×1; neighbours 4 O at 1.46–1.58 Å
P ×1; neighbours 4 O at 1.46–1.59 Å
O ×1; neighbours 2 P at 1.58 Å
O ×1; neighbours 1 P at 1.51 Å, 1 Sn at 2.03 Å
O ×1; neighbours 1 P at 1.51 Å, 1 Sn at 2.06 Å
O ×1; neighbours 1 P at 1.46 Å, 1 Sn at 2.54 Å
O ×1; neighbours 1 P at 1.47 Å, 1 Sn at 2.26 Å
O ×1; neighbours 1 P at 1.46 Å, 1 Sn at 2.58 Å
O ×1; neighbours 2 P at 1.58 Å
O ×1; neighbours 1 P at 1.51 Å, 1 Sn at 2.03 Å
O ×1; neighbours 2 P at 1.59 Å
O ×1; neighbours 1 P at 1.46 Å, 1 Sn at 2.39 Å
O ×1; neighbours 1 P at 1.52 Å, 1 Sn at 2.03 Å
O ×1; neighbours 1 P at 1.52 Å, 1 Sn at 2.04 Å
O ×1; neighbours 2 P at 1.58 Å
O ×1; neighbours 1 P at 1.50 Å, 1 Sn at 2.04 Å
O ×1; neighbours 1 P at 1.47 Å, 1 Sn at 2.60 Å
O ×1; neighbours 2 P at 1.57 Å
O ×1; neighbours 2 P at 1.58 Å
O ×1; neighbours 1 P at 1.47 Å, 1 Sn at 2.26 Å
Volume 171.9 Å³ per formula unit, formation energy -2811 kJ/mol